## Relaxed crystal structures (calculated, machine-learned potential, ±0.05 eV per atom)

Mo9Fe13
Space group C2/m (No. 12), 88 atoms in the conventional cell
Cell: a = 21.508 Å, b = 4.731 Å, c = 11.913 Å, β = 113.03 °
Fe ×4 at 0.8489 0.0000 0.6094; neighbours 6 Fe at 2.35–2.42 Å, 6 Mo at 2.69–2.78 Å
Fe ×8 at 0.6572 0.7508 0.5650; neighbours 5 Fe at 2.34–2.37 Å, 7 Mo at 2.65–2.83 Å
Fe ×8 at 0.8588 0.7398 0.7897; neighbours 6 Fe at 2.27–2.46 Å, 6 Mo at 2.59–2.82 Å
Fe ×4 at 0.6493 0.5000 0.8884; neighbours 6 Fe at 2.37–2.42 Å, 6 Mo at 2.66–2.79 Å
Fe ×8 at 0.5478 0.7555 0.7840; neighbours 5 Fe at 2.31–2.42 Å, 7 Mo at 2.60–2.81 Å
Fe ×4 at 0.7500 0.7500 0.0000; neighbours 6 Fe at 2.35 Å, 6 Mo at 2.73–2.80 Å
Fe ×4 at 0.9536 0.0000 0.7878; neighbours 5 Fe at 2.38–2.42 Å, 7 Mo at 2.61–2.84 Å
Fe ×4 at 0.7568 0.0000 0.6737; neighbours 6 Fe at 2.34–2.42 Å, 6 Mo at 2.73–2.77 Å
Fe ×4 at 0.8980 0.0000 0.3283; neighbours 5 Fe at 2.37–2.41 Å, 7 Mo at 2.61–2.82 Å
Fe ×4 at 0.8032 0.0000 0.8913; neighbours 6 Fe at 2.35–2.42 Å, 6 Mo at 2.66–2.79 Å
Mo ×4 at 0.9221 0.5000 0.6452; neighbours 6 Mo at 2.67–3.13 Å, 10 Fe at 2.69–2.84 Å
Mo ×4 at 0.9762 0.5000 0.8883; neighbours 8 Mo at 2.45–3.14 Å, 6 Fe at 2.59–2.61 Å
Mo ×4 at 0.5533 0.0000 0.5907; neighbours 8 Mo at 2.46–3.13 Å, 6 Fe at 2.61–2.65 Å
Mo ×4 at 0.6675 0.0000 0.7873; neighbours 4 Mo at 2.65–2.88 Å, 12 Fe at 2.69–2.83 Å
Mo ×4 at 0.6333 0.0000 0.9978; neighbours 10 Fe at 2.72–2.79 Å, 6 Mo at 2.81–3.14 Å
Mo ×4 at 0.9370 0.0000 0.0014; neighbours 8 Fe at 2.66–2.73 Å, 7 Mo at 2.72–3.00 Å
Mo ×4 at 0.7415 0.5000 0.7816; neighbours 12 Fe at 2.73–2.80 Å, 4 Mo at 2.87–2.94 Å
Mo ×4 at 0.9651 0.0000 0.5738; neighbours 8 Fe at 2.66–2.77 Å, 7 Mo at 2.72–3.00 Å
Mo ×4 at 0.7232 0.0000 0.4279; neighbours 12 Fe at 2.72–2.81 Å, 4 Mo at 2.88–2.90 Å
Volume 278.9 Å³ per formula unit, formation energy 1.45 eV per formula unit

KHTeOF4
Space group P2_1 (No. 4), 16 atoms in the conventional cell
Cell: a = 4.928 Å, b = 6.758 Å, c = 7.505 Å, β = 105.87 °
K ×2 at 0.8340 0.9342 0.7091; neighbours 6 F at 2.56–2.99 Å, 2 O at 2.78–2.97 Å
Te ×2 at 0.5570 0.8713 0.1706; neighbours 1 O at 1.90 Å, 4 F at 1.97–2.04 Å
H ×2 at 0.7478 0.3955 0.6271; neighbours 1 O at 0.98 Å
O ×2 at 0.5678 0.3284 0.6150; neighbours 1 H at 0.98 Å, 1 Te at 1.90 Å, 2 K at 2.78–2.97 Å
F ×2 at 0.6002 0.6387 0.8208; neighbours 1 Te at 1.97 Å, 1 K at 2.56 Å
F ×2 at 0.8264 0.2772 0.9601; neighbours 1 Te at 1.98 Å, 2 K at 2.80–2.99 Å
F ×2 at 0.0874 0.4535 0.6327; neighbours 1 Te at 2.04 Å, 1 K at 2.70 Å
F ×2 at 0.6605 0.5863 0.2198; neighbours 1 Te at 2.00 Å, 2 K at 2.61–2.83 Å
Volume 120.2 Å³ per formula unit, formation energy -17.25 eV per formula unit

---

Li6CoFeC2P2O14
Space group Pm (No. 6), 26 atoms in the conventional cell
Cell: a = 4.907 Å, b = 6.327 Å, c = 8.398 Å, β = 96.48 °
Li ×1 at 0.1991 0.5000 0.1038; neighbours 4 O at 1.86–2.08 Å
Li ×2 at 0.7329 0.2679 0.2716; neighbours 5 O at 2.09–2.16 Å
Li ×2 at 0.2692 0.7643 0.7283; neighbours 5 O at 2.11–2.19 Å
Li ×1 at 0.7994 0.0000 0.8964; neighbours 4 O at 1.86–2.09 Å
Fe ×1 at 0.7870 0.5000 0.6683; neighbours 6 O at 2.00–2.26 Å
Co ×1 at 0.2143 0.0000 0.3311; neighbours 6 O at 2.00–2.25 Å
P ×1 at 0.2685 0.5000 0.4086; neighbours 4 O at 1.52–1.55 Å
P ×1 at 0.7331 0.0000 0.5892; neighbours 4 O at 1.52–1.54 Å
C ×1 at 0.3289 0.0000 0.0401; neighbours 3 O at 1.27–1.30 Å
C ×1 at 0.6676 0.5000 0.9622; neighbours 3 O at 1.27–1.30 Å
O ×1 at 0.0781 0.0000 0.0663; neighbours 1 C at 1.27 Å, 1 Li at 1.86 Å, 1 Co at 2.25 Å
O ×1 at 0.5977 0.5000 0.1047; neighbours 1 C at 1.28 Å, 3 Li at 1.96–2.09 Å
O ×1 at 0.5119 0.0000 0.1640; neighbours 1 C at 1.30 Å, 1 Co at 2.14 Å, 2 Li at 2.15 Å
O ×2 at 0.1598 0.3117 0.3036; neighbours 1 P at 1.54 Å, 1 Co at 2.00 Å, 2 Li at 2.08–2.10 Å
O ×1 at 0.8376 0.0000 0.4261; neighbours 1 P at 1.52 Å, 1 Co at 2.09 Å, 2 Li at 2.16 Å
O ×1 at 0.5855 0.5000 0.4289; neighbours 1 P at 1.55 Å, 1 Fe at 2.14 Å, 2 Li at 2.15 Å
O ×1 at 0.4168 0.0000 0.5670; neighbours 1 P at 1.54 Å, 1 Co at 2.11 Å, 2 Li at 2.19 Å
O ×1 at 0.1690 0.5000 0.5731; neighbours 1 P at 1.52 Å, 1 Fe at 2.12 Å, 2 Li at 2.14 Å
O ×2 at 0.8399 0.1881 0.6954; neighbours 1 P at 1.54 Å, 1 Fe at 2.00 Å, 2 Li at 2.09–2.12 Å
O ×1 at 0.4826 0.5000 0.8393; neighbours 1 C at 1.30 Å, 2 Li at 2.13 Å, 1 Fe at 2.19 Å
O ×1 at 0.4009 0.0000 0.8978; neighbours 1 C at 1.28 Å, 3 Li at 1.96–2.11 Å
O ×1 at 0.9181 0.5000 0.9354; neighbours 1 C at 1.27 Å, 1 Li at 1.86 Å, 1 Fe at 2.26 Å
Volume 259.1 Å³ per formula unit, formation energy -57.50 eV per formula unit

NaY2Ti2P3S3O24
Space group P1 (No. 1), 105 atoms in the conventional cell
Cell: a = 8.570 Å, b = 8.590 Å, c = 23.003 Å, α = 89.44 °, β = 89.81 °, γ = 60.17 °
Na: neighbours 5 to 7 O at 2.33–2.98 Å
Y: neighbours 6 O at 2.15–2.32 Å
Ti: neighbours 6 O at 1.79–2.12 Å
P: neighbours 4 O at 1.50–1.59 Å
S: neighbours 4 O at 1.45–1.49 Å
O: neighbours 0 to 1 P at 1.50–1.59 Å, 0 to 1 Ti at 1.79–2.12 Å, 0 to 1 S at 1.45–1.49 Å, 0 to 1 Y at 2.15–2.32 Å, 0 to 1 Na at 2.33–2.98 Å
Volume 489.6 Å³ per formula unit, formation energy -90.93 eV per formula unit

Ta2Ni3Ge
Space group P6_3/mmc (No. 194), 12 atoms in the conventional cell
Cell: a = 4.870 Å, c = 7.699 Å
Ta ×4 at 0.6667 0.3333 0.9421; neighbours 9 Ni at 2.74–2.85 Å, 3 Ge at 2.85 Å, 4 Ta at 2.95 Å
Ni ×6 at 0.1712 0.3424 0.7500; neighbours 4 Ni at 2.37–2.50 Å, 2 Ge at 2.41 Å, 6 Ta at 2.74–2.85 Å
Ge ×2 at 0.0000 0.0000 0.0000; neighbours 6 Ni at 2.41 Å, 6 Ta at 2.85 Å
Volume 79.1 Å³ per formula unit, formation energy -2.40 eV per formula unit
Same arrangement of atoms: Ce2Mn3Al, Nb2FeCo3, Zr2Mo3Co, Ta2V3Cu

LiCuPO4
Space group C2/c (No. 15), 28 atoms in the conventional cell
Cell: a = 5.567 Å, b = 7.975 Å, c = 6.194 Å, β = 97.55 °
Li ×4 at 0.5000 0.8283 0.7500; neighbours 4 O at 1.96–2.03 Å
Cu ×4 at 0.0000 0.0000 0.0000; neighbours 6 O at 1.95–2.46 Å
P ×4 at 0.5000 0.8488 0.2500; neighbours 4 O at 1.53–1.55 Å
O ×8 at 0.5062 0.7414 0.0471; neighbours 1 P at 1.53 Å, 1 Cu at 1.95 Å, 1 Li at 1.96 Å
O ×8 at 0.2785 0.9686 0.2260; neighbours 1 P at 1.55 Å, 2 Cu at 1.96–2.46 Å, 1 Li at 2.03 Å
Volume 68.2 Å³ per formula unit, formation energy -15.02 eV per formula unit

MgW2O4
Space group Cm (No. 8), 84 atoms in the conventional cell
Cell: a = 10.815 Å, b = 6.005 Å, c = 14.782 Å, β = 91.83 °
Mg ×2 at 0.6541 0.0000 0.9548; neighbours 4 O at 1.92–1.94 Å
Mg ×2 at 0.8581 0.5000 0.6745; neighbours 6 O at 2.00–2.07 Å
Mg ×2 at 0.6912 0.5000 0.8400; neighbours 6 O at 2.00–2.03 Å
Mg ×2 at 0.6491 0.0000 0.3357; neighbours 6 O at 1.98–2.15 Å
Mg ×2 at 0.5172 0.0000 0.5003; neighbours 6 O at 1.94–2.07 Å
Mg ×2 at 0.7982 0.0000 0.1603; neighbours 6 O at 1.98–2.16 Å
W ×4 at 0.9278 0.2211 0.8334; neighbours 6 O at 2.07–2.17 Å, 2 W at 2.51–2.66 Å
W ×2 at 0.9635 0.0000 0.6294; neighbours 3 O at 1.91–2.02 Å, 1 W at 2.37 Å
W ×2 at 0.9803 0.0000 0.9733; neighbours 6 O at 2.02–2.13 Å, 2 W at 2.51 Å
W ×4 at 0.7864 0.7738 0.5086; neighbours 6 O at 2.08–2.20 Å, 2 W at 2.72–2.82 Å
W ×2 at 0.8073 0.5000 0.2412; neighbours 3 O at 1.97 Å, 1 W at 2.35 Å
W ×4 at 0.5355 0.2270 0.1583; neighbours 6 O at 2.06–2.19 Å, 2 W at 2.60–2.73 Å
W ×2 at 0.7646 0.0000 0.6921; neighbours 3 O at 1.93–1.95 Å, 1 W at 2.37 Å
W ×2 at 0.9868 0.0000 0.4335; neighbours 3 O at 1.93–1.99 Å, 2 W at 2.82 Å
W ×2 at 0.8530 0.5000 0.0869; neighbours 4 O at 1.93–2.67 Å, 3 W at 2.35–2.60 Å
O ×4 at 0.5903 0.7205 0.9106; neighbours 2 Mg at 1.92–2.03 Å, 2 W at 2.02–2.07 Å
O ×2 at 0.5415 0.5000 0.7553; neighbours 1 Mg at 2.01 Å, 3 W at 2.02–2.17 Å
O ×2 at 0.8156 0.0000 0.9034; neighbours 1 Mg at 1.93 Å, 3 W at 2.03–2.09 Å
O ×4 at 0.9471 0.6983 0.5888; neighbours 2 W at 1.91–2.12 Å, 2 Mg at 1.94–2.01 Å
O ×2 at 0.9952 0.5000 0.7696; neighbours 1 Mg at 2.01 Å, 2 W at 2.07 Å
O ×2 at 0.8456 0.5000 0.4348; neighbours 1 Mg at 2.07 Å, 2 W at 2.08 Å
O ×4 at 0.7665 0.7203 0.7564; neighbours 2 W at 1.93–2.08 Å, 2 Mg at 2.00–2.07 Å
O ×2 at 0.8577 0.5000 0.9066; neighbours 1 Mg at 2.02 Å, 3 W at 2.15–2.67 Å
O ×2 at 0.7230 0.5000 0.5793; neighbours 1 Mg at 2.00 Å, 2 W at 2.08 Å
O ×4 at 0.6977 0.2351 0.2409; neighbours 2 W at 1.98–2.11 Å, 2 Mg at 2.07–2.16 Å
O ×2 at 0.8134 0.0000 0.3986; neighbours 3 W at 1.93–2.15 Å, 1 Mg at 1.98 Å
O ×4 at 0.6071 0.2495 0.4346; neighbours 2 W at 1.99–2.20 Å, 2 Mg at 2.05–2.15 Å
O ×2 at 0.6432 0.0000 0.0854; neighbours 2 Mg at 1.94–1.98 Å, 2 W at 2.11 Å
O ×2 at 0.6690 0.0000 0.5784; neighbours 3 W at 1.95–2.15 Å, 1 Mg at 1.98 Å
O ×2 at 0.9870 0.5000 0.2677; neighbours 3 W at 1.97–2.19 Å, 1 Mg at 1.99 Å
O ×2 at 0.6120 0.5000 0.0833; neighbours 4 W at 2.13–2.61 Å
O ×4 at 0.8915 0.1914 0.0641; neighbours 3 W at 1.93–2.11 Å, 1 Mg at 2.11 Å
O ×2 at 0.9672 0.0000 0.2245; neighbours 1 Mg at 2.03 Å, 2 W at 2.06 Å
Volume 80.0 Å³ per formula unit, formation energy -13.06 eV per formula unit

Mn2CoIr
Space group Imm2 (No. 44), 8 atoms in the conventional cell
Cell: a = 2.925 Å, b = 4.211 Å, c = 8.555 Å
Mn ×2 at 0.5000 0.0000 0.7474; neighbours 4 Co at 2.56 Å, 4 Ir at 2.62–2.98 Å, 6 Mn at 2.68–2.92 Å
Mn ×2 at 0.5000 0.5000 0.5102; neighbours 4 Co at 2.51–3.07 Å, 4 Ir at 2.57 Å, 6 Mn at 2.68–2.92 Å
Co ×2 at 0.0000 0.5000 0.7489; neighbours 8 Mn at 2.51–3.07 Å, 4 Ir at 2.55–3.03 Å, 2 Co at 2.92 Å
Ir ×2 at 0.0000 0.0000 0.4935; neighbours 4 Co at 2.55–3.03 Å, 8 Mn at 2.57–2.98 Å, 2 Ir at 2.92 Å
Volume 52.7 Å³ per formula unit, formation energy -0.53 eV per formula unit

Pb2FeWO6
Space group Fm-3m (No. 225), 40 atoms in the conventional cell
Cell: a = 7.959 Å
Fe ×4 at 0.0000 0.0000 0.0000; neighbours 6 O at 2.06 Å
Pb ×8 at 0.2500 0.7500 0.2500; neighbours 12 O at 2.81 Å
W ×4 at 0.0000 0.5000 0.0000; neighbours 6 O at 1.92 Å
O ×24 at 0.7411 0.5000 0.5000; neighbours 1 W at 1.92 Å, 1 Fe at 2.06 Å, 4 Pb at 2.81 Å
Volume 126.0 Å³ per formula unit, formation energy -16.58 eV per formula unit
Same arrangement of atoms: Rb2KTlCl6, Ba2ZnPuO6, RbK2YCl6, Sr2CoMoO6

V4O3F9
Space group P1 (No. 1), 32 atoms in the conventional cell
Cell: a = 5.078 Å, b = 5.279 Å, c = 17.018 Å, α = 88.72 °, β = 81.68 °, γ = 61.33 °
V ×1 at 0.7464 0.6315 0.8747; neighbours 4 F at 1.89 Å, 2 O at 1.99 Å
V ×1 at 0.7490 0.1122 0.3768; neighbours 4 F at 1.90–1.95 Å, 2 O at 1.96–1.98 Å
V ×1 at 0.5093 0.2765 0.7492; neighbours 2 O at 1.62–1.97 Å, 4 F at 1.92–1.99 Å
V ×1 at 0.5203 0.7579 0.2516; neighbours 2 O at 1.62–1.97 Å, 4 F at 1.91–2.00 Å
V ×1 at 0.2441 0.8649 0.6289; neighbours 1 O at 1.63 Å, 5 F at 1.93–2.00 Å
V ×1 at 0.2202 0.3879 0.1273; neighbours 1 O at 1.63 Å, 5 F at 1.91–2.04 Å
V ×1 at 0.9819 0.9893 0.0000; neighbours 1 O at 1.62 Å, 5 F at 1.90–2.03 Å
V ×1 at 0.9793 0.5191 0.4976; neighbours 1 O at 1.64 Å, 5 F at 1.92–1.99 Å
O ×1 at 0.7994 0.7847 0.4413; neighbours 2 V at 1.64–1.96 Å
O ×1 at 0.8443 0.8117 0.9599; neighbours 2 V at 1.62–1.99 Å
O ×1 at 0.2737 0.5995 0.6848; neighbours 2 V at 1.63–1.97 Å
O ×1 at 0.8606 0.5682 0.1636; neighbours 2 V at 1.63–1.97 Å
O ×1 at 0.6539 0.4471 0.7897; neighbours 2 V at 1.62–1.99 Å
O ×1 at 0.6581 0.9417 0.2889; neighbours 2 V at 1.62–1.98 Å
F ×1 at 0.3267 0.8589 0.9130; neighbours 2 V at 1.89–1.97 Å
F ×1 at 0.7666 0.3366 0.9432; neighbours 2 V at 1.89–1.95 Å
F ×1 at 0.7255 0.9234 0.8043; neighbours 2 V at 1.90–1.95 Å
F ×1 at 0.3028 0.0757 0.7097; neighbours 2 V at 1.93–1.99 Å
F ×1 at 0.3259 0.3125 0.4140; neighbours 2 V at 1.90–1.95 Å
F ×1 at 0.3516 0.5200 0.2115; neighbours 2 V at 1.94–2.00 Å
F ×1 at 0.1676 0.4071 0.8360; neighbours 2 V at 1.90–1.96 Å
F ×1 at 0.1707 0.8956 0.3358; neighbours 2 V at 1.91–1.95 Å
F ×1 at 0.1917 0.7041 0.5354; neighbours 2 V at 1.93 Å
F ×1 at 0.7256 0.4255 0.3144; neighbours 2 V at 1.91–1.95 Å
F ×1 at 0.8086 0.1039 0.6564; neighbours 2 V at 1.92–1.94 Å
F ×1 at 0.8202 0.2772 0.4675; neighbours 2 V at 1.92–1.95 Å
F ×1 at 0.1835 0.2088 0.0360; neighbours 2 V at 1.91–2.03 Å
F ×1 at 0.6781 0.6771 0.5908; neighbours 2 V at 1.92–1.94 Å
F ×1 at 0.2838 0.0421 0.1829; neighbours 2 V at 1.91–1.94 Å
F ×1 at 0.2386 0.6862 0.0626; neighbours 2 V at 1.93 Å
F ×1 at 0.2154 0.1906 0.5619; neighbours 2 V at 1.99 Å
F ×1 at 0.6764 0.1627 0.0906; neighbours 2 V at 1.90–2.04 Å
Volume 197.7 Å³ per formula unit, formation energy -46.95 eV per formula unit